Relaxed crystal structures (computed, machine-learned potential, ±5 kJ/mol per atom)

### Mg16Al12Pb
Space group Cm (No. 8), 58 atoms in the conventional cell
Cell: a = 10.532 Å, b = 14.745 Å, c = 9.072 Å, β = 124.08 °
Mg ×2 at 0.0003 0.0000 0.0016; neighbours 12 Al at 3.06–3.27 Å, 4 Mg at 3.10–3.18 Å
Mg ×2 at 0.6881 0.0000 0.2899; neighbours 5 Al at 2.91–3.13 Å, 7 Mg at 3.05–3.16 Å
Mg ×2 at 0.6629 0.0000 0.6699; neighbours 6 Al at 3.07–3.09 Å, 5 Mg at 3.07–3.47 Å, 1 Pb at 3.13 Å
Mg ×2 at 0.0011 0.0000 0.3438; neighbours 4 Mg at 3.05–3.10 Å, 6 Al at 3.06–3.13 Å, 1 Pb at 3.46 Å
Mg ×4 at 0.4645 0.8584 0.0045; neighbours 4 Al at 2.90–3.08 Å, 7 Mg at 3.07–3.50 Å, 1 Pb at 3.17 Å
Mg ×4 at 0.5574 0.8444 0.4003; neighbours 5 Al at 2.88–3.23 Å, 7 Mg at 3.07–3.17 Å
Mg ×4 at 0.6532 0.3400 0.6013; neighbours 4 Al at 2.86–3.16 Å, 7 Mg at 3.07–3.45 Å, 1 Pb at 3.12 Å
Mg ×4 at 0.6705 0.3242 0.9913; neighbours 6 Mg at 3.02–3.50 Å, 6 Al at 3.03–3.16 Å
Mg ×4 at 0.4848 0.8045 0.6822; neighbours 5 Al at 2.95–3.18 Å, 7 Mg at 3.02–3.47 Å, 1 Pb at 3.12 Å
Mg ×4 at 0.3016 0.2987 0.3187; neighbours 5 Al at 2.88–3.14 Å, 7 Mg at 3.07–3.19 Å
Al ×2 at 0.1732 0.0000 0.8204; neighbours 3 Al at 2.67–2.72 Å, 1 Pb at 2.95 Å, 5 Mg at 3.02–3.06 Å
Al ×2 at 0.3688 0.0000 0.1745; neighbours 3 Al at 2.67–2.73 Å, 8 Mg at 2.91–3.27 Å
Al ×4 at 0.7341 0.9076 0.0117; neighbours 3 Al at 2.72–2.74 Å, 7 Mg at 2.90–3.16 Å
Al ×4 at 0.9048 0.9061 0.6320; neighbours 3 Al at 2.70–2.77 Å, 8 Mg at 2.88–3.22 Å
Al ×4 at 0.2703 0.9046 0.3506; neighbours 3 Al at 2.66–2.81 Å, 6 Mg at 2.93–3.16 Å, 1 Pb at 3.03 Å
Al ×4 at 0.5051 0.3152 0.1893; neighbours 3 Al at 2.66–2.79 Å, 8 Mg at 2.88–3.20 Å
Al ×4 at 0.3176 0.3139 0.8180; neighbours 3 Al at 2.70–2.79 Å, 8 Mg at 2.86–3.23 Å
Pb ×2 at 0.3808 0.0000 0.6992; neighbours 3 Al at 2.95–3.03 Å, 8 Mg at 3.12–3.46 Å
Volume 583.5 Å³ per formula unit, formation energy -51 kJ/mol

---

### TbH2Br
Space group R-3m (No. 166), 24 atoms in the conventional cell
Cell: a = 3.750 Å, c = 30.791 Å
Tb ×6 at 0.3333 0.6667 0.7813; neighbours 7 H at 2.17–2.38 Å, 3 Br at 2.90 Å
H ×6 at 0.3333 0.6667 0.8535; neighbours 4 Tb at 2.23–2.38 Å
H ×6 at 0.6667 0.3333 0.7875; neighbours 3 Tb at 2.17 Å
Br ×6 at 0.3333 0.6667 0.9481; neighbours 3 Tb at 2.90 Å
Volume 62.5 Å³ per formula unit, formation energy -467 kJ/mol

---

### Pb2HoAl3O8
Space group Pn-3m (No. 224), 56 atoms in the conventional cell, origin choice 2
Cell: a = 9.401 Å
Ho ×4 at 0.5000 0.0000 0.5000; neighbours 8 O at 2.26–2.51 Å
Al ×12 at 0.7500 0.2500 0.5000; neighbours 4 O at 1.73 Å
Pb ×8 at 0.6163 0.6163 0.6163; neighbours 6 O at 2.32–3.08 Å
O ×24 at 0.7652 0.4095 0.4095; neighbours 2 Al at 1.73 Å, 1 Ho at 2.51 Å, 1 Pb at 3.08 Å
O ×8 at 0.8615 0.8615 0.8615; neighbours 1 Ho at 2.26 Å, 3 Pb at 2.32 Å
Volume 207.7 Å³ per formula unit, formation energy -3881 kJ/mol
Same arrangement of atoms: Pb2LuAl3O8

---

### Tb2CoGe2
Space group C2/m (No. 12), 20 atoms in the conventional cell
Cell: a = 10.534 Å, b = 4.193 Å, c = 10.129 Å, β = 118.63 °
Tb ×4 at 0.1857 0.0000 0.6066; neighbours 6 Ge at 2.89–3.11 Å, 2 Co at 3.27 Å, 9 Tb at 3.45–4.19 Å
Tb ×4 at 0.5024 0.5000 0.8301; neighbours 7 Ge at 2.90–3.28 Å, 4 Co at 3.01–3.14 Å, 7 Tb at 3.47–4.19 Å
Co ×4 at 0.2252 0.5000 0.8714; neighbours 4 Ge at 2.39–2.53 Å, 6 Tb at 3.01–3.27 Å, 2 Co at 3.19 Å
Ge ×4 at 0.4894 0.0000 0.6265; neighbours 1 Co at 2.53 Å, 1 Ge at 2.68 Å, 7 Tb at 2.90–3.11 Å
Ge ×4 at 0.3485 0.0000 0.9318; neighbours 3 Co at 2.39–2.46 Å, 1 Ge at 2.81 Å, 6 Tb at 2.89–3.28 Å
Volume 98.2 Å³ per formula unit, formation energy -405 kJ/mol